Crystal structures (computed, from a machine-learned potential, ±0.05 eV/atom)

### Ba2CoCu2ErO7
Space group Pmmm (No. 47), 13 atoms in the conventional cell
Cell: a = 3.818 Å, b = 3.874 Å, c = 11.551 Å
Ba ×2; neighbours 10 O at 2.75–2.94 Å
Er ×1; neighbours 8 O at 2.37–2.39 Å
Co ×1; neighbours 4 O at 1.79–1.94 Å
Cu ×2; neighbours 5 O at 1.92–2.39 Å
O ×2; neighbours 2 Cu at 1.92 Å, 2 Er at 2.39 Å, 2 Ba at 2.94 Å
O ×2; neighbours 1 Co at 1.79 Å, 1 Cu at 2.39 Å, 4 Ba at 2.75 Å
O ×2; neighbours 2 Cu at 1.95 Å, 2 Er at 2.37 Å, 2 Ba at 2.92 Å
O ×1; neighbours 2 Co at 1.94 Å, 4 Ba at 2.88 Å
Volume 170.9 Å³ per formula unit, formation energy -2.200 eV/atom

### Na3LaB2O6
Space group P2_1/c (No. 14), 48 atoms in the conventional cell
Cell: a = 6.686 Å, b = 8.781 Å, c = 12.165 Å, β = 122.81 °
Na ×4; neighbours 4 O at 2.30–2.90 Å
Na ×4; neighbours 6 O at 2.25–2.60 Å
Na ×4; neighbours 7 O at 2.35–2.60 Å
La ×4; neighbours 8 O at 2.41–2.55 Å
B ×4; neighbours 3 O at 1.36–1.40 Å
B ×4; neighbours 3 O at 1.37–1.40 Å
O ×4; neighbours 1 B at 1.40 Å, 2 Na at 2.33–2.52 Å, 2 La at 2.52 Å
O ×4; neighbours 1 B at 1.36 Å, 1 La at 2.41 Å, 3 Na at 2.47–2.54 Å
O ×4; neighbours 1 B at 1.37 Å, 3 Na at 2.25–2.60 Å, 1 La at 2.50 Å
O ×4; neighbours 1 B at 1.40 Å, 2 Na at 2.46–2.53 Å, 2 La at 2.53–2.55 Å
O ×4; neighbours 1 B at 1.37 Å, 4 Na at 2.30–2.90 Å, 1 La at 2.51 Å
O ×4; neighbours 1 B at 1.38 Å, 3 Na at 2.31–2.50 Å, 1 La at 2.49 Å
Volume 150.1 Å³ per formula unit, formation energy -2.754 eV/atom

### Na2YNbSi2SO12
Space group Cc (No. 9), 76 atoms in the conventional cell
Cell: a = 15.393 Å, b = 9.189 Å, c = 9.135 Å, β = 123.27 °
Na ×4; neighbours 6 O at 2.26–2.96 Å
Na ×4; neighbours 6 O at 2.33–2.99 Å
Y ×4; neighbours 6 O at 2.12–2.31 Å
Nb ×4; neighbours 6 O at 1.89–2.13 Å
Si ×4; neighbours 4 O at 1.58–1.68 Å
Si ×4; neighbours 4 O at 1.57–1.67 Å
S ×4; neighbours 4 O at 1.44–1.50 Å
O ×4; neighbours 1 S at 1.44 Å, 1 Y at 2.29 Å
O ×4; neighbours 1 Si at 1.58 Å, 1 Y at 2.15 Å, 1 Na at 2.30 Å
O ×4; neighbours 1 Si at 1.57 Å, 1 Y at 2.12 Å, 1 Na at 2.33 Å
O ×4; neighbours 1 Si at 1.67 Å, 1 Nb at 1.98 Å, 2 Na at 2.44–2.99 Å
O ×4; neighbours 1 Si at 1.68 Å, 1 Nb at 1.89 Å
O ×4; neighbours 1 S at 1.49 Å, 1 Nb at 2.13 Å
O ×4; neighbours 1 Si at 1.61 Å, 1 Y at 2.24 Å, 2 Na at 2.26–2.41 Å
O ×4; neighbours 1 Si at 1.59 Å, 1 Y at 2.16 Å, 2 Na at 2.37–2.63 Å
O ×4; neighbours 1 S at 1.44 Å, 1 Y at 2.31 Å
O ×4; neighbours 1 S at 1.50 Å, 1 Nb at 2.10 Å, 1 Na at 2.39 Å
O ×4; neighbours 1 Si at 1.66 Å, 1 Nb at 1.91 Å, 1 Na at 2.67 Å
O ×4; neighbours 1 Si at 1.67 Å, 1 Nb at 1.96 Å, 2 Na at 2.36–2.96 Å
Volume 270.1 Å³ per formula unit, formation energy -2.713 eV/atom

### CsCdTbSe3
Space group Cmcm (No. 63), 24 atoms in the conventional cell
Cell: a = 4.247 Å, b = 15.741 Å, c = 11.058 Å
Cs ×4; neighbours 8 Se at 3.58–3.79 Å
Tb ×4; neighbours 6 Se at 2.90–2.92 Å
Cd ×4; neighbours 4 Se at 2.59–2.66 Å
Se ×4; neighbours 2 Cd at 2.66 Å, 2 Tb at 2.92 Å, 2 Cs at 3.58 Å
Se ×8; neighbours 1 Cd at 2.59 Å, 2 Tb at 2.90 Å, 3 Cs at 3.76–3.79 Å
Volume 184.8 Å³ per formula unit, formation energy -1.599 eV/atom

### MgCe5
Space group Amm2 (No. 38), 12 atoms in the conventional cell
Cell: a = 5.787 Å, b = 3.482 Å, c = 18.129 Å
Ce ×2; neighbours 12 Ce at 3.47–3.74 Å
Ce ×2; neighbours 14 Ce at 3.35–5.06 Å, 4 Mg at 3.46 Å
Ce ×2; neighbours 12 Ce at 3.35–4.89 Å, 2 Mg at 3.58 Å
Ce ×2; neighbours 16 Ce at 3.47–5.06 Å, 2 Mg at 3.48 Å
Ce ×2; neighbours 2 Mg at 3.37 Å, 12 Ce at 3.47–4.65 Å
Mg ×2; neighbours 10 Ce at 3.37–3.58 Å, 2 Mg at 3.48 Å
Volume 182.6 Å³ per formula unit, formation energy 0.007 eV/atom

### BeGeO3
Space group Pm (No. 6), 5 atoms in the conventional cell
Cell: a = 4.621 Å, b = 2.720 Å, c = 4.680 Å, β = 114.75 °
Be ×1; neighbours 4 O at 1.61–1.64 Å
Ge ×1; neighbours 5 O at 1.76–1.85 Å, 2 Ge at 2.72 Å
O ×1; neighbours 1 Be at 1.64 Å, 2 Ge at 1.84 Å
O ×1; neighbours 1 Be at 1.64 Å, 2 Ge at 1.85 Å
O ×1; neighbours 2 Be at 1.61 Å, 1 Ge at 1.76 Å
Volume 53.4 Å³ per formula unit, formation energy -2.400 eV/atom